Relaxed crystal structures (computed, ±0.7 kcal/mol per atom)

Gd2W3O12
Space group P2_1/c (No. 14), 68 atoms in the conventional cell
Cell: a = 10.133 Å, b = 10.237 Å, c = 17.369 Å, β = 125.63 °
Gd ×4; neighbours 6 O at 2.26–2.30 Å
Gd ×4; neighbours 6 O at 2.26–2.30 Å
W ×4; neighbours 4 O at 1.77 Å
W ×4; neighbours 4 O at 1.77 Å
W ×4; neighbours 4 O at 1.77 Å
O ×4; neighbours 1 W at 1.77 Å, 1 Gd at 2.28 Å
O ×4; neighbours 1 W at 1.77 Å, 1 Gd at 2.29 Å
O ×4; neighbours 1 W at 1.77 Å, 1 Gd at 2.29 Å
O ×4; neighbours 1 W at 1.77 Å, 1 Gd at 2.28 Å
O ×4; neighbours 1 W at 1.77 Å, 1 Gd at 2.28 Å
O ×4; neighbours 1 W at 1.77 Å, 1 Gd at 2.29 Å
O ×4; neighbours 1 W at 1.77 Å, 1 Gd at 2.29 Å
O ×4; neighbours 1 W at 1.77 Å, 1 Gd at 2.28 Å
O ×4; neighbours 1 W at 1.78 Å, 1 Gd at 2.26 Å
O ×4; neighbours 1 W at 1.78 Å, 1 Gd at 2.26 Å
O ×4; neighbours 1 W at 1.77 Å, 1 Gd at 2.30 Å
O ×4; neighbours 1 W at 1.77 Å, 1 Gd at 2.30 Å
Volume 366.2 Å³ per formula unit, formation energy -1067 kcal/mol

---

Gd2W3O12
Space group Pba2 (No. 32), 68 atoms in the conventional cell
Cell: a = 10.374 Å, b = 10.418 Å, c = 10.695 Å
Gd ×4; neighbours 7 O at 2.27–2.44 Å
Gd ×4; neighbours 7 O at 2.26–2.44 Å
W ×4; neighbours 4 O at 1.77–1.80 Å
W ×4; neighbours 4 O at 1.76–1.81 Å
W ×4; neighbours 4 O at 1.77 Å
O ×4; neighbours 1 W at 1.80 Å, 2 Gd at 2.39–2.44 Å
O ×4; neighbours 1 W at 1.77 Å, 1 Gd at 2.33 Å
O ×4; neighbours 1 W at 1.77 Å, 1 Gd at 2.36 Å
O ×4; neighbours 1 W at 1.77 Å, 1 Gd at 2.34 Å
O ×4; neighbours 1 W at 1.77 Å, 1 Gd at 2.27 Å
O ×4; neighbours 1 W at 1.81 Å, 2 Gd at 2.42–2.44 Å
O ×4; neighbours 1 W at 1.77 Å, 1 Gd at 2.27 Å
O ×4; neighbours 1 W at 1.77 Å, 1 Gd at 2.33 Å
O ×4; neighbours 1 W at 1.77 Å, 1 Gd at 2.36 Å
O ×4; neighbours 1 W at 1.77 Å, 1 Gd at 2.27 Å
O ×4; neighbours 1 W at 1.77 Å, 1 Gd at 2.26 Å
O ×4; neighbours 1 W at 1.76 Å, 1 Gd at 2.32 Å
Volume 289.0 Å³ per formula unit, formation energy -1077 kcal/mol

---

Gd2W2O9
Space group P2_1/c (No. 14), 52 atoms in the conventional cell
Cell: a = 7.550 Å, b = 9.658 Å, c = 9.128 Å, β = 107.79 °
Gd ×4; neighbours 9 O at 2.29–2.71 Å
Gd ×4; neighbours 9 O at 2.31–3.22 Å
W ×4; neighbours 6 O at 1.79–2.20 Å
W ×4; neighbours 6 O at 1.79–2.19 Å
O ×4; neighbours 1 W at 1.79 Å, 2 Gd at 2.39–2.42 Å
O ×4; neighbours 1 W at 1.86 Å, 3 Gd at 2.31–3.22 Å
O ×4; neighbours 1 W at 1.84 Å, 2 Gd at 2.42–2.44 Å
O ×4; neighbours 2 W at 1.84–2.20 Å, 1 Gd at 2.71 Å
O ×4; neighbours 2 W at 1.90–2.19 Å, 2 Gd at 2.55–2.58 Å
O ×4; neighbours 2 W at 2.00–2.02 Å, 1 Gd at 2.34 Å
O ×4; neighbours 1 W at 1.95 Å, 3 Gd at 2.32–2.42 Å
O ×4; neighbours 1 W at 1.79 Å, 2 Gd at 2.37–2.48 Å
O ×4; neighbours 1 W at 1.83 Å, 2 Gd at 2.29–2.55 Å
Volume 158.4 Å³ per formula unit, formation energy -889 kcal/mol

---

Gd2W4O15
Space group P2_1/c (No. 14), 84 atoms in the conventional cell
Cell: a = 8.870 Å, b = 12.400 Å, c = 13.588 Å, β = 130.26 °
Gd ×4; neighbours 9 O at 2.24–3.27 Å
Gd ×4; neighbours 9 O at 2.30–2.62 Å
W ×4; neighbours 5 O at 1.72–2.46 Å
W ×4; neighbours 4 O at 1.75–1.83 Å
W ×4; neighbours 4 O at 1.74–1.83 Å
W ×4; neighbours 6 O at 1.75–2.24 Å
O ×4; neighbours 1 W at 1.76 Å, 1 Gd at 2.42 Å
O ×4; neighbours 1 W at 1.77 Å, 1 Gd at 2.36 Å
O ×4; neighbours 1 W at 1.75 Å, 1 Gd at 2.38 Å
O ×4; neighbours 2 W at 1.81–2.16 Å
O ×4; neighbours 1 W at 1.78 Å, 2 Gd at 2.40–2.53 Å
O ×4; neighbours 1 W at 1.76 Å, 2 Gd at 2.49–3.27 Å
O ×4; neighbours 3 W at 1.86–2.46 Å, 1 Gd at 2.46 Å
O ×4; neighbours 1 W at 1.83 Å, 2 Gd at 2.36–2.50 Å
O ×4; neighbours 1 W at 1.75 Å, 1 Gd at 2.30 Å
O ×4; neighbours 1 W at 1.80 Å, 2 Gd at 2.39–2.62 Å
O ×4; neighbours 1 W at 1.77 Å, 1 Gd at 2.36 Å
O ×4; neighbours 2 W at 1.83–2.24 Å, 1 Gd at 2.56 Å
O ×4; neighbours 1 W at 1.72 Å, 1 Gd at 2.54 Å
O ×4; neighbours 1 W at 1.76 Å, 1 Gd at 2.24 Å
O ×4; neighbours 1 W at 1.74 Å, 1 Gd at 2.33 Å
Volume 285.1 Å³ per formula unit, formation energy -1277 kcal/mol